# Crystal structures (computed, ±3 kJ/mol per atom)

NaCeTiNbO6F
Space group Ima2 (No. 46), 44 atoms in the conventional cell
Cell: a = 7.119 Å, b = 10.122 Å, c = 7.627 Å
Na ×4 at 0.0000 0.5000 0.9637; neighbours 2 F at 2.17 Å, 6 O at 2.46–3.04 Å
Ce ×4 at 0.7500 0.7587 0.7581; neighbours 2 F at 2.32 Å, 6 O at 2.47–2.65 Å
Ti ×4 at 0.5000 0.5000 0.5085; neighbours 6 O at 1.95 Å
Nb ×4 at 0.2500 0.7398 0.2272; neighbours 6 O at 1.83–2.27 Å
O ×4 at 0.7500 0.5777 0.5068; neighbours 2 Ti at 1.95 Å, 2 Ce at 2.52–2.65 Å
O ×4 at 0.2500 0.6754 0.0032; neighbours 2 Nb at 1.83–2.27 Å, 2 Na at 2.53 Å
O ×8 at 0.5464 0.3705 0.6945; neighbours 1 Ti at 1.96 Å, 1 Nb at 1.98 Å, 1 Na at 2.46 Å, 1 Ce at 2.53 Å
O ×8 at 0.4511 0.8727 0.8212; neighbours 1 Ti at 1.95 Å, 1 Nb at 1.97 Å, 1 Ce at 2.47 Å, 1 Na at 3.04 Å
F ×4 at 0.7500 0.8807 0.5009; neighbours 2 Na at 2.17 Å, 2 Ce at 2.32 Å
Volume 137.4 Å³ per formula unit, formation energy -3481 kJ/mol

---

Rb2NaCeF6
Space group Fm-3m (No. 225), 40 atoms in the conventional cell
Cell: a = 9.011 Å
Rb ×8 at 0.2500 0.2500 0.2500; neighbours 12 F at 3.19 Å
Na ×4 at 0.0000 0.0000 0.0000; neighbours 6 F at 2.24 Å
Ce ×4 at 0.0000 0.5000 0.0000; neighbours 6 F at 2.27 Å
F ×24 at 0.7517 0.0000 0.0000; neighbours 1 Na at 2.24 Å, 1 Ce at 2.27 Å, 4 Rb at 3.19 Å
Volume 182.9 Å³ per formula unit, formation energy -3369 kJ/mol
Same arrangement of atoms: K2LiTlBr6, Cs2LaAuCl6, Ba2EuRuO6, Cs2CuErCl6

---

CeOF
Space group P4/nmm (No. 129), 6 atoms in the conventional cell, origin choice 2
Cell: a = 4.011 Å, c = 5.720 Å
Ce ×2 at 0.2500 0.2500 0.7155; neighbours 4 O at 2.35 Å, 4 F at 2.58 Å
O ×2 at 0.2500 0.7500 0.5000; neighbours 4 Ce at 2.35 Å
F ×2 at 0.2500 0.7500 0.0000; neighbours 4 Ce at 2.58 Å
Volume 46.0 Å³ per formula unit, formation energy -1198 kJ/mol
Same arrangement of atoms: ScOF, BiOF, LaOF, YOF

---

CeOF
Space group F-43m (No. 216), 12 atoms in the conventional cell
Cell: a = 5.649 Å
Ce ×4 at 0.0000 0.0000 0.0000; neighbours 4 O at 2.45 Å, 4 F at 2.45 Å
O ×4 at 0.7500 0.2500 0.2500; neighbours 4 Ce at 2.45 Å
F ×4 at 0.2500 0.7500 0.7500; neighbours 4 Ce at 2.45 Å
Volume 45.1 Å³ per formula unit, formation energy -1186 kJ/mol
Same arrangement of atoms: LiScSn